Relaxed crystal structures (computed, from a machine-learned potential, ±0.05 eV/atom)

### MnAl
Space group P4/mmm (No. 123), 2 atoms in the conventional cell
Cell: a = 2.737 Å, c = 3.604 Å
Mn ×1 at 0.0000 0.0000 0.5000
Al ×1 at 0.5000 0.5000 0.0000
Volume 27.0 Å³ per formula unit, formation energy -0.259 eV/atom
Same arrangement of atoms: VIr, MnGa, YSn, LuIn

---

### NaMg14Al
Space group Amm2 (No. 38), 32 atoms in the conventional cell
Cell: a = 10.316 Å, b = 6.388 Å, c = 10.999 Å
Na ×2 at 0.0000 0.0000 0.8334
Mg ×2 at 0.5000 0.5000 0.8326
Mg ×2 at 0.5000 0.0000 0.8342
Mg ×4 at 0.0000 0.2451 0.5840
Mg ×4 at 0.5000 0.2524 0.5830
Mg ×8 at 0.2490 0.2465 0.4158
Mg ×4 at 0.2427 0.5000 0.6674
Mg ×4 at 0.2556 0.0000 0.6648
Al ×2 at 0.0000 0.5000 0.8373
Volume 362.4 Å³ per formula unit, formation energy 0.030 eV/atom

---

### Li9Co5Mn2O16
Space group P2/m (No. 10), 32 atoms in the conventional cell
Cell: a = 4.952 Å, b = 5.630 Å, c = 9.380 Å, β = 100.96 °
Li ×2 at 0.0000 0.7513 0.5000
Li ×2 at 0.2382 0.5000 0.7744
Li ×2 at 0.5000 0.2638 0.0000
Li ×2 at 0.2443 0.0000 0.7657
Li ×1 at 0.0000 0.5000 0.0000
Mn ×1 at 0.5000 0.0000 0.5000
Mn ×1 at 0.5000 0.5000 0.5000
Co ×4 at 0.7494 0.7486 0.7535
Co ×1 at 0.0000 0.0000 0.0000
O ×4 at 0.6084 0.7504 0.3856
O ×2 at 0.8462 0.5000 0.6280
O ×4 at 0.0963 0.2384 0.8732
O ×2 at 0.3705 0.5000 0.1397
O ×2 at 0.8458 0.0000 0.6263
O ×2 at 0.3488 0.0000 0.1315
Volume 256.8 Å³ per formula unit, formation energy -1.874 eV/atom

---

### LiMnOF2
Space group Pca2_1 (No. 29), 40 atoms in the conventional cell
Cell: a = 8.736 Å, b = 9.774 Å, c = 5.483 Å
Li ×4 at 0.3333 0.5458 0.4672
Li ×4 at 0.6870 0.0593 0.5099
Mn ×4 at 0.4965 0.7387 0.7543
Mn ×4 at 0.6576 0.7387 0.2516
O ×4 at 0.6727 0.6557 0.8975
O ×4 at 0.5164 0.6645 0.4526
F ×4 at 0.1720 0.6018 0.2975
F ×4 at 0.3081 0.1232 0.1093
F ×4 at 0.5084 0.1662 0.5749
F ×4 at 0.8482 0.1182 0.6854
Volume 58.5 Å³ per formula unit, formation energy -2.584 eV/atom

---

### RbAg2CuC4N4
Space group P2/c (No. 13), 24 atoms in the conventional cell
Cell: a = 8.030 Å, b = 7.203 Å, c = 7.726 Å, β = 102.44 °
Rb ×2 at 0.0000 0.7547 0.7500
Cu ×2 at 0.0000 0.7421 0.2500
Ag ×2 at 0.5000 0.0000 0.5000
Ag ×2 at 0.5000 0.5627 0.7500
C ×4 at 0.7146 0.9256 0.4111
C ×4 at 0.7134 0.5788 0.9520
N ×4 at 0.8357 0.8813 0.3612
N ×4 at 0.8343 0.6045 0.0633
Volume 218.2 Å³ per formula unit, formation energy 0.158 eV/atom

---

### Li3Ni11As7
Space group Pm (No. 6), 21 atoms in the conventional cell
Cell: a = 9.308 Å, b = 3.669 Å, c = 9.325 Å, β = 119.47 °
Li ×1 at 0.3346 0.5000 0.6637
Li ×1 at 0.6715 0.0000 0.3416
Li ×1 at 0.7783 0.5000 0.9006
Ni ×1 at 0.8395 0.0000 0.7225
Ni ×1 at 0.8794 0.0000 0.1642
Ni ×1 at 0.2849 0.0000 0.1195
Ni ×1 at 0.6156 0.5000 0.5686
Ni ×1 at 0.9540 0.5000 0.3839
Ni ×1 at 0.4262 0.5000 0.0421
Ni ×1 at 0.5677 0.0000 0.9505
Ni ×1 at 0.3783 0.0000 0.4293
Ni ×1 at 0.0523 0.0000 0.6185
Ni ×1 at 0.1256 0.5000 0.2156
Ni ×1 at 0.0931 0.5000 0.8778
As ×1 at 0.8773 0.5000 0.5865
As ×1 at 0.7049 0.5000 0.1302
As ×1 at 0.4190 0.5000 0.2920
As ×1 at 0.0060 0.0000 0.0040
As ×1 at 0.5763 0.0000 0.7047
As ×1 at 0.1278 0.0000 0.4158
As ×1 at 0.2877 0.0000 0.8683
Volume 277.2 Å³ per formula unit, formation energy -0.459 eV/atom